## Crystal structure (computed, machine-learned potential, ±0.03 eV per atom)

Ce2Te7Cl2O17
Space group P2/c (No. 13), 56 atoms in the conventional cell
Cell: a = 9.635 Å, b = 5.313 Å, c = 20.197 Å, β = 112.19 °
Ce ×4 at 0.4941 0.6383 0.5910; neighbours 8 O at 2.12–2.53 Å
Te ×2 at 0.5000 0.9500 0.7500; neighbours 4 O at 1.87–2.09 Å
Te ×4 at 0.2051 0.1042 0.5868; neighbours 4 O at 1.85–2.25 Å
Te ×4 at 0.2274 0.8205 0.4174; neighbours 4 O at 1.85–2.22 Å
Te ×4 at 0.1710 0.5081 0.2420; neighbours 4 O at 1.85–2.36 Å
Cl ×4 at 0.9703 0.6703 0.5800
O ×4 at 0.3553 0.0690 0.4095; neighbours 1 Te at 1.85 Å, 1 Ce at 2.13 Å
O ×4 at 0.2696 0.9049 0.5202; neighbours 2 Te at 1.99–2.01 Å, 1 Ce at 2.53 Å
O ×4 at 0.3546 0.3376 0.5976; neighbours 1 Te at 1.85 Å, 1 Ce at 2.12 Å
O ×4 at 0.2876 0.6186 0.3356; neighbours 2 Te at 1.89–2.22 Å, 1 Ce at 2.48 Å
O ×4 at 0.3812 0.5947 0.4666; neighbours 1 Te at 1.87 Å, 2 Ce at 2.32–2.34 Å
O ×2 at 0.0000 0.6924 0.2500; neighbours 2 Te at 1.97 Å
O ×4 at 0.2217 0.2295 0.6957; neighbours 2 Te at 1.85–2.25 Å
O ×4 at 0.5998 0.7149 0.7152; neighbours 2 Te at 1.87–2.36 Å, 1 Ce at 2.36 Å
O ×4 at 0.3387 0.8660 0.6491; neighbours 2 Te at 1.90–2.09 Å, 1 Ce at 2.53 Å
Volume 478.6 Å³ per formula unit, formation energy -46.89 eV per formula unit


## Crystal structures (±1.2 kcal/mol per atom)

CeI3O9
Space group P-1 (No. 2), 26 atoms in the conventional cell
Cell: a = 5.417 Å, b = 5.963 Å, c = 13.096 Å, α = 84.13 °, β = 88.08 °, γ = 85.30 °
Ce ×2 at 0.7645 0.2896 0.2496
I ×2 at 0.6937 0.1918 0.7405
I ×2 at 0.7144 0.7312 0.9709
I ×2 at 0.7463 0.7407 0.5286
O ×2 at 0.6115 0.6597 0.2198
O ×2 at 0.4289 0.0835 0.2544
O ×2 at 0.9570 0.9952 0.2717
O ×2 at 0.7352 0.0271 0.9315
O ×2 at 0.7361 0.0345 0.5469
O ×2 at 0.5773 0.3299 0.0800
O ×2 at 0.0712 0.4035 0.1192
O ×2 at 0.5160 0.3726 0.4010
O ×2 at 0.0196 0.3962 0.3839
Volume 209.6 Å³ per formula unit, formation energy -281 kcal/mol

PdGa
Space group Pm-3m (No. 221), 2 atoms in the conventional cell
Cell: a = 3.055 Å
Ga ×1 at 0.0000 0.0000 0.0000
Pd ×1 at 0.5000 0.5000 0.5000
Volume 28.5 Å³ per formula unit, formation energy -31 kcal/mol
Same arrangement of atoms: ZrZn, YAl, PrIn, ThSb